## Crystal structure (calculated, ±0.7 kcal/mol per atom)

### Ba2FeBrO3
Space group P4/nmm (No. 129), 14 atoms in the conventional cell, origin choice 2
Cell: a = 4.051 Å, c = 15.725 Å
Ba ×2 at 0.7500 0.7500 0.6685; neighbours 4 O at 2.70 Å, 5 Br at 3.21–3.86 Å
Ba ×2 at 0.2500 0.2500 0.0929; neighbours 9 O at 2.69–2.87 Å
Fe ×2 at 0.7500 0.7500 0.1973; neighbours 5 O at 1.88–2.05 Å
Br ×2 at 0.7500 0.7500 0.4233; neighbours 5 Ba at 3.21–3.86 Å
O ×2 at 0.7500 0.7500 0.0779; neighbours 1 Fe at 1.88 Å, 5 Ba at 2.69–2.87 Å
O ×4 at 0.2500 0.7500 0.7817; neighbours 2 Fe at 2.05 Å, 4 Ba at 2.70–2.83 Å
Volume 129.1 Å³ per formula unit, formation energy -409 kcal/mol